# Average voltages against Zn, lowest structures at 0 K (calculated, from a machine-learned potential, ±0.12 V)

- MnTe2: step MnTe2 to MnZnTe2, Zn per unit of it 0 to 1, voltage against Zn metal 0.49 V